# Mixtures of solids and their lowest-energy products at 0 K (computed)

CsF + DyF3: no products of lower energy found
HgS + BaS = BaHgS2   -22 ± 9 kJ/mol
CrI3 + MgI2: no products of lower energy found

* * *

# Crystal structures of Cs2NaFeF6 (±1.5 kcal/mol)

A) R-3m, 168.2 Å³ per formula unit, relative energy 0.6 kcal/mol
   Cs: 12 F at 3.10–3.18 Å
   Cs: 12 F at 3.09–3.32 Å
   Na: 6 F at 2.23–2.35 Å
   Fe: 6 F at 1.94 Å
   Fe: 6 F at 1.93 Å
   F: 1 Fe at 1.93 Å, 1 Na at 2.35 Å, 4 Cs at 3.09–3.11 Å
   F: 1 Fe at 1.94 Å, 1 Na at 2.23 Å, 4 Cs at 3.14–3.32 Å
B) Fm-3m, 162.4 Å³ per formula unit, relative energy 0.0 kcal/mol
   Cs: 12 F at 3.07 Å
   Na: 6 F at 2.38 Å
   Fe: 6 F at 1.95 Å
   F: 1 Fe at 1.95 Å, 1 Na at 2.38 Å, 4 Cs at 3.07 Å

* * *

# Relaxed crystal structures (±0.03 eV per atom)

### CsNiF3
Space group R-3m (No. 166), 45 atoms in the conventional cell
Cell: a = 6.096 Å, c = 22.168 Å
Cs ×3 at 0.6667 0.3333 0.3333; neighbours 12 F at 3.05–3.12 Å
Cs ×6 at 0.0000 0.0000 0.2141; neighbours 12 F at 3.07–3.17 Å
Ni ×3 at 0.3333 0.6667 0.1667; neighbours 6 F at 2.00 Å
Ni ×6 at 0.3333 0.6667 0.0458; neighbours 6 F at 2.03 Å
F ×9 at 0.6667 0.8333 0.3333; neighbours 2 Ni at 2.03 Å, 4 Cs at 3.05–3.17 Å
F ×18 at 0.4758 0.5242 0.2262; neighbours 2 Ni at 2.00–2.03 Å, 4 Cs at 3.07–3.12 Å
Volume 79.3 Å³ per formula unit, formation energy -13.07 eV per formula unit
Same arrangement of atoms: CsCoF3, CsMgH3, CsMnCl3

### Cs7Ni4F15
Space group P2_1/c (No. 14), 52 atoms in the conventional cell
Cell: a = 7.808 Å, b = 10.773 Å, c = 11.389 Å, β = 92.99 °
Cs ×4 at 0.9967 0.6802 0.5270; neighbours 8 F at 2.90–3.10 Å
Cs ×4 at 0.3371 0.3455 0.1962; neighbours 10 F at 2.97–3.11 Å
Cs ×4 at 0.8318 0.9947 0.6684; neighbours 10 F at 3.03–3.31 Å
Cs ×2 at 0.5000 0.0000 0.0000; neighbours 10 F at 3.00–3.26 Å
Ni ×4 at 0.7580 0.1730 0.2297; neighbours 6 F at 1.96–2.09 Å
Ni ×4 at 0.5767 0.3377 0.9300; neighbours 6 F at 1.95–2.06 Å
F ×4 at 0.1687 0.5265 0.3562; neighbours 1 Ni at 1.96 Å, 5 Cs at 2.93–3.31 Å
F ×4 at 0.6703 0.1905 0.8369; neighbours 2 Ni at 2.05 Å, 4 Cs at 2.96–3.16 Å
F ×4 at 0.1896 0.5926 0.1054; neighbours 2 Ni at 2.03–2.09 Å, 4 Cs at 2.99–3.29 Å
F ×4 at 0.6484 0.7637 0.5553; neighbours 1 Ni at 1.95 Å, 5 Cs at 2.90–3.12 Å
F ×4 at 0.4785 0.6020 0.2389; neighbours 2 Ni at 2.05 Å, 4 Cs at 3.01–3.17 Å
F ×4 at 0.9855 0.2511 0.7230; neighbours 1 Ni at 1.96 Å, 5 Cs at 2.94–3.20 Å
F ×4 at 0.6679 0.2645 0.0834; neighbours 2 Ni at 2.01–2.03 Å, 4 Cs at 3.03–3.26 Å
F ×2 at 0.5000 0.0000 0.5000; neighbours 2 Ni at 2.03 Å, 4 Cs at 3.11–3.14 Å
Volume 478.4 Å³ per formula unit, formation energy -70.23 eV per formula unit

### Cs2NiF6
Space group Fm-3m (No. 225), 36 atoms in the conventional cell
Cell: a = 8.785 Å
Cs ×8 at 0.7500 0.2500 0.2500; neighbours 12 F at 3.13 Å
Ni ×4 at 0.5000 0.0000 0.5000; neighbours 6 F at 1.78 Å
F ×24 at 0.5000 0.2975 0.0000; neighbours 1 Ni at 1.78 Å, 4 Cs at 3.13 Å
Volume 169.5 Å³ per formula unit, formation energy -21.18 eV per formula unit
Same arrangement of atoms: K2NiF6, Cs2CoF6, Cs2MnCl6, Cs2GeF6

### CsNiTiOF5
Space group Ima2 (No. 46), 36 atoms in the conventional cell
Cell: a = 7.232 Å, b = 10.296 Å, c = 7.340 Å
Cs ×4 at 0.2500 0.8735 0.9914; neighbours 15 F at 3.09–3.82 Å, 3 O at 3.33–3.69 Å
Ti ×4 at 0.7500 0.7570 0.2260; neighbours 2 O at 1.69–2.14 Å, 4 F at 1.92 Å
Ni ×4 at 0.0000 0.0000 0.5043; neighbours 6 F at 1.96–2.01 Å
O ×4 at 0.7500 0.6968 0.5054; neighbours 2 Ti at 1.69–2.14 Å, 3 Cs at 3.33–3.69 Å
F ×4 at 0.2500 0.9268 0.5059; neighbours 2 Ni at 1.96 Å, 3 Cs at 3.09–3.82 Å
F ×8 at 0.4406 0.3749 0.8033; neighbours 1 Ti at 1.92 Å, 1 Ni at 2.01 Å, 3 Cs at 3.20–3.72 Å
F ×8 at 0.9377 0.8752 0.7051; neighbours 1 Ti at 1.93 Å, 1 Ni at 2.01 Å, 3 Cs at 3.09–3.76 Å
Volume 136.6 Å³ per formula unit, formation energy -27.34 eV per formula unit

### CsNiPdF5
Space group Imma (No. 74), 32 atoms in the conventional cell
Cell: a = 6.420 Å, b = 7.498 Å, c = 10.485 Å
Cs ×4 at 0.0000 0.2500 0.6172; neighbours 15 F at 2.92–3.92 Å
Ni ×4 at 0.5000 0.5000 0.5000; neighbours 6 F at 2.00 Å
Pd ×4 at 0.2500 0.7500 0.7500; neighbours 4 F at 1.95 Å
F ×16 at 0.2697 0.0643 0.3802; neighbours 1 Pd at 1.95 Å, 1 Ni at 2.00 Å, 3 Cs at 2.92–3.92 Å
F ×4 at 0.5000 0.2500 0.5690; neighbours 2 Ni at 2.01 Å, 3 Cs at 3.25–3.29 Å
Volume 126.2 Å³ per formula unit, formation energy -17.29 eV per formula unit

### Cs3TlNi3F10
Space group C2/m (No. 12), 68 atoms in the conventional cell
Cell: a = 14.367 Å, b = 6.027 Å, c = 13.525 Å, β = 91.38 °
Cs ×4 at 0.0473 0.0000 0.1418; neighbours 10 F at 2.87–3.22 Å
Cs ×4 at 0.4555 0.0000 0.6404; neighbours 10 F at 2.87–3.21 Å
Cs ×4 at 0.2421 0.0000 0.3904; neighbours 11 F at 2.98–3.63 Å
Tl ×4 at 0.2444 0.0000 0.9080; neighbours 3 F at 2.81–2.89 Å
Ni ×4 at 0.3780 0.0000 0.1488; neighbours 6 F at 1.93–2.06 Å
Ni ×4 at 0.1228 0.0000 0.6555; neighbours 6 F at 1.92–2.08 Å
Ni ×2 at 0.5000 0.0000 0.0000; neighbours 6 F at 1.98–2.01 Å
Ni ×2 at 0.0000 0.0000 0.5000; neighbours 6 F at 2.00 Å
F ×8 at 0.4000 0.7818 0.0342; neighbours 2 Ni at 2.01–2.06 Å, 1 Tl at 2.81 Å, 2 Cs at 3.03–3.06 Å
F ×8 at 0.0994 0.7838 0.5394; neighbours 2 Ni at 2.00–2.06 Å, 4 Cs at 2.98–3.19 Å
F ×4 at 0.2454 0.0000 0.1220; neighbours 1 Ni at 1.93 Å, 2 Cs at 2.87–3.63 Å, 1 Tl at 2.89 Å
F ×4 at 0.2557 0.0000 0.6416; neighbours 1 Ni at 1.92 Å, 4 Cs at 2.87–3.40 Å
F ×8 at 0.3770 0.7490 0.2456; neighbours 2 Ni at 2.00 Å, 3 Cs at 3.17–3.22 Å
F ×4 at 0.0217 0.0000 0.3546; neighbours 2 Ni at 2.00–2.08 Å, 4 Cs at 2.91–3.19 Å
F ×4 at 0.4788 0.0000 0.8545; neighbours 2 Ni at 1.98–2.06 Å, 3 Cs at 2.91–3.04 Å
Volume 292.7 Å³ per formula unit, formation energy -42.37 eV per formula unit

### CsNiVF6
Space group Imma (No. 74), 36 atoms in the conventional cell
Cell: a = 7.223 Å, b = 7.391 Å, c = 10.266 Å
Cs ×4 at 0.5000 0.2500 0.6195; neighbours 18 F at 3.04–3.74 Å
V ×4 at 0.0000 0.0000 0.5000; neighbours 6 F at 1.90–1.97 Å
Ni ×4 at 0.7500 0.7500 0.7500; neighbours 6 F at 1.96–2.01 Å
F ×4 at 0.0000 0.2500 0.5668; neighbours 2 V at 1.97 Å, 3 Cs at 3.22–3.65 Å
F ×4 at 0.5000 0.7500 0.6762; neighbours 2 Ni at 1.96 Å, 3 Cs at 3.04–3.74 Å
F ×16 at 0.8111 0.4486 0.3762; neighbours 1 V at 1.90 Å, 1 Ni at 2.01 Å, 3 Cs at 3.16–3.71 Å
Volume 137.0 Å³ per formula unit, formation energy -26.30 eV per formula unit

### CsPO2F2
Space group Pnma (No. 62), 24 atoms in the conventional cell
Cell: a = 8.202 Å, b = 6.824 Å, c = 7.912 Å
Cs ×4 at 0.1321 0.2500 0.3581; neighbours 6 O at 3.04–3.22 Å, 6 F at 3.21–3.59 Å
P ×4 at 0.1197 0.2500 0.8212; neighbours 2 O at 1.47 Å, 2 F at 1.56 Å
O ×8 at 0.1192 0.0613 0.7314; neighbours 1 P at 1.47 Å, 3 Cs at 3.04–3.22 Å
F ×4 at 0.2646 0.2500 0.9505; neighbours 1 P at 1.57 Å, 4 Cs at 3.37–3.59 Å
F ×4 at 0.9796 0.2500 0.9553; neighbours 1 P at 1.56 Å, 2 Cs at 3.21–3.42 Å
Volume 110.7 Å³ per formula unit, formation energy -16.74 eV per formula unit

* * *

# Relaxed crystal structures (±3 kJ/mol per atom)

### Cs2HgTaF6
Space group P-1 (No. 2), 10 atoms in the conventional cell
Cell: a = 6.222 Å, b = 6.441 Å, c = 7.302 Å, α = 115.38 °, β = 90.02 °, γ = 115.79 °
Cs ×2 at 0.2551 0.5090 0.7427; neighbours 8 F at 2.95–3.72 Å
Ta ×1 at 0.0000 0.0000 0.0000; neighbours 6 F at 1.97–1.99 Å
Hg ×1 at 0.5000 0.0000 0.5000
F ×2 at 0.3029 0.1640 0.9147; neighbours 1 Ta at 1.97 Å, 3 Cs at 2.95–3.72 Å
F ×2 at 0.1197 0.8278 0.1091; neighbours 1 Ta at 1.97 Å, 2 Cs at 2.98 Å
F ×2 at 0.1716 0.3134 0.2795; neighbours 1 Ta at 1.99 Å, 3 Cs at 3.01–3.34 Å
Volume 231.7 Å³ per formula unit, formation energy -2713 kJ/mol

---

### Cs2TlHgF6
Space group Fm-3m (No. 225), 40 atoms in the conventional cell
Cell: a = 9.177 Å
Cs ×8 at 0.7500 0.2500 0.7500; neighbours 12 F at 3.24 Å
Tl ×4 at 0.5000 0.5000 0.5000; neighbours 6 F at 2.30 Å
Hg ×4 at 0.0000 0.0000 0.0000; neighbours 6 F at 2.29 Å
F ×24 at 0.7509 0.0000 0.0000; neighbours 1 Hg at 2.29 Å, 1 Tl at 2.30 Å, 4 Cs at 3.24 Å
Volume 193.2 Å³ per formula unit, formation energy -2106 kJ/mol

---

### Cs2HgYF6
Space group Fm-3m (No. 225), 40 atoms in the conventional cell
Cell: a = 9.405 Å
Cs ×8 at 0.2500 0.7500 0.2500; neighbours 12 F at 3.33 Å
Y ×4 at 0.0000 0.0000 0.0000; neighbours 6 F at 2.15 Å
Hg ×4 at 0.5000 0.0000 0.0000; neighbours 6 F at 2.55 Å
F ×24 at 0.2291 0.0000 0.0000; neighbours 1 Y at 2.15 Å, 1 Hg at 2.55 Å, 4 Cs at 3.33 Å
Volume 208.0 Å³ per formula unit, formation energy -2950 kJ/mol

---

### CsI3F16
Space group P-43n (No. 218), 160 atoms in the conventional cell
Cell: a = 13.580 Å
Cs ×2 at 0.0000 0.0000 0.0000; neighbours 12 F at 3.12 Å
Cs ×6 at 0.0000 0.5000 0.5000; neighbours 12 F at 3.02–3.22 Å
I ×24 at 0.2443 0.4712 0.2493; neighbours 5 F at 1.83–1.92 Å
F ×24 at 0.2758 0.6000 0.2237; neighbours 1 I at 1.83 Å
F ×24 at 0.3653 0.4527 0.1828; neighbours 1 I at 1.89 Å, 1 Cs at 3.15 Å
F ×24 at 0.1333 0.5364 0.3075; neighbours 1 I at 1.92 Å, 1 Cs at 3.22 Å
F ×24 at 0.3155 0.5031 0.3636; neighbours 1 I at 1.88 Å, 1 Cs at 3.12 Å
F ×24 at 0.1848 0.4891 0.1236; neighbours 1 I at 1.91 Å, 1 Cs at 3.02 Å
F ×8 at 0.6899 0.3101 0.6899
Volume 313.0 Å³ per formula unit, formation energy -3359 kJ/mol

---

### CsPbPI2F6
Space group P4/mmm (No. 123), 11 atoms in the conventional cell
Cell: a = 6.138 Å, c = 8.362 Å
Cs ×1 at 0.0000 0.0000 0.5000; neighbours 8 F at 3.40 Å
P ×1 at 0.5000 0.5000 0.5000; neighbours 6 F at 1.60 Å
Pb ×1 at 0.5000 0.5000 0.0000; neighbours 2 F at 2.57 Å, 4 I at 3.07 Å
I ×2 at 0.0000 0.5000 0.0000; neighbours 2 Pb at 3.07 Å
F ×2 at 0.5000 0.5000 0.6926; neighbours 1 P at 1.61 Å, 1 Pb at 2.57 Å
F ×4 at 0.5000 0.2390 0.5000; neighbours 1 P at 1.60 Å, 2 Cs at 3.40 Å
Volume 315.1 Å³ per formula unit, formation energy -2414 kJ/mol

---

### CsInF3
Space group Fm-3m (No. 225), 40 atoms in the conventional cell
Cell: a = 9.334 Å
Cs ×8 at 0.7500 0.7500 0.7500; neighbours 12 F at 3.31 Å
In ×4 at 0.5000 0.5000 0.0000; neighbours 6 F at 2.60 Å
In ×4 at 0.0000 0.0000 0.5000; neighbours 6 F at 2.07 Å
F ×24 at 0.0000 0.0000 0.7213; neighbours 2 In at 2.07–2.60 Å, 4 Cs at 3.31 Å
Volume 101.6 Å³ per formula unit, formation energy -1301 kJ/mol

---

### Cs3InF6
Space group Fm-3m (No. 225), 40 atoms in the conventional cell
Cell: a = 9.638 Å
Cs ×8 at 0.7500 0.2500 0.7500; neighbours 12 F at 3.43 Å
Cs ×4 at 0.5000 0.0000 0.5000; neighbours 6 F at 2.76 Å
In ×4 at 0.5000 0.5000 0.5000; neighbours 6 F at 2.06 Å
F ×24 at 0.2137 0.0000 0.5000; neighbours 1 In at 2.06 Å, 5 Cs at 2.76–3.43 Å
Volume 223.8 Å³ per formula unit, formation energy -2844 kJ/mol

---

### Cs2LiInF6
Space group Fm-3m (No. 225), 40 atoms in the conventional cell
Cell: a = 8.614 Å
Cs ×8 at 0.7500 0.2500 0.2500; neighbours 12 F at 3.05 Å
Li ×4 at 0.5000 0.5000 0.5000; neighbours 6 F at 2.22 Å
In ×4 at 0.5000 0.0000 0.5000; neighbours 6 F at 2.08 Å
F ×24 at 0.7418 0.0000 0.5000; neighbours 1 In at 2.08 Å, 1 Li at 2.22 Å, 4 Cs at 3.05 Å
Volume 159.8 Å³ per formula unit, formation energy -2888 kJ/mol

* * *

# Crystal structures of CsF (±7 meV/atom)

1) Pm-3m, 46.4 Å³ per formula unit, relative energy 73 meV/atom; a = 3.595 Å
   Cs (0.000, 0.000, 0.000): 8 F at 3.11 Å
   F (0.500, 0.500, 0.500): 8 Cs at 3.11 Å

2) Fm-3m, 52.8 Å³ per formula unit, relative energy 0 meV/atom; a = 5.957 Å
   Cs (0.500, 0.000, 0.000): 6 F at 2.98 Å
   F (0.500, 0.500, 0.000): 6 Cs at 2.98 Å

* * *

# CsTF6 in R-3 (No. 148): T = As, Sb and Bi (±0.7 kcal/mol per atom)

compound: CsAsF6, CsSbF6, CsBiF6
a (Å): 7.615, 7.777, 7.867
c (Å): 7.829, 8.006, 8.056
T–F distance (Å): 1.72, 1.88, 1.98
formation energy (kcal/mol): -492, -509, -419

* * *

# Reactions of solids, 0 K

2 CsF + BeSe -> Cs2Se + BeF2   -0.99 ± 0.18 eV
3 Cs2S + Sc2Se3 -> 3 Cs2Se + Sc2S3   -1.62 ± 0.4 eV
2 ScBr3 + Nd2S3 -> Sc2S3 + 2 NdBr3   -1.67 ± 0.3 eV
4 NdI3 + 3 HfBr4 -> 4 NdBr3 + 3 HfI4   -3.67 ± 0.2 eV
3 Na2Se + Nd2S3 -> 3 Na2S + Nd2Se3   0.94 ± 0.4 eV
3 BaI2 + Ga2S3 -> 3 BaS + 2 GaI3   3.93 ± 0.3 eV
La2Te3 + Nd2S3 -> La2S3 + Nd2Te3   0.18 ± 0.3 eV
La2Te3 + Nd2O3 -> La2O3 + Nd2Te3   0.68 ± 0.3 eV